## MgMn6P6O24 polymorphs (calculated, machine-learned potential, ±20 kJ/mol)

1) P1, 478.3 Å³ per formula unit, relative energy 88.6 kJ/mol; a = 7.933 Å, b = 8.204 Å, c = 8.873 Å, α = 104.3 °, β = 112.3 °, γ = 104.4 °
   Mg: 6 O at 1.94–2.31 Å
   Mn: 5 to 6 O at 1.85–2.50 Å
   P: 4 O at 1.48–1.59 Å
   O: 1 P at 1.48–1.59 Å, 1 to 2 Mn at 1.85–2.50 Å, 0 to 1 Mg at 1.94–2.31 Å
2) P1, 458.8 Å³ per formula unit, relative energy 0.0 kJ/mol; a = 7.895 Å, b = 7.927 Å, c = 8.475 Å, α = 106.4 °, β = 103.6 °, γ = 106.4 °
   Mg: 7 O at 2.12–2.54 Å
   Mn: 5 O at 1.85–2.32 Å
   P: 4 O at 1.49–1.58 Å
   O: 1 P at 1.49–1.58 Å, 1 to 2 Mn at 1.85–2.32 Å, 0 to 1 Mg at 2.12–2.54 Å

---

## Relaxed crystal structure (±3 kJ/mol per atom)

### LiMnP4O12
Space group P2_1/c (No. 14), 72 atoms in the conventional cell
Cell: a = 7.516 Å, b = 8.776 Å, c = 14.758 Å, β = 113.56 °
Li ×4; neighbours 3 O at 1.85–2.01 Å
Mn ×4; neighbours 6 O at 1.86–2.19 Å
P ×4; neighbours 4 O at 1.48–1.59 Å
P ×4; neighbours 4 O at 1.47–1.59 Å
P ×4; neighbours 4 O at 1.48–1.61 Å
P ×4; neighbours 4 O at 1.46–1.61 Å
O ×4; neighbours 1 P at 1.48 Å, 2 Li at 1.91–2.01 Å
O ×4; neighbours 2 P at 1.58 Å
O ×4; neighbours 2 P at 1.58 Å
O ×4; neighbours 1 P at 1.50 Å, 1 Mn at 1.92 Å
O ×4; neighbours 1 P at 1.50 Å, 1 Mn at 1.93 Å
O ×4; neighbours 2 P at 1.59–1.61 Å
O ×4; neighbours 1 P at 1.48 Å, 1 Mn at 1.96 Å
O ×4; neighbours 1 P at 1.47 Å, 1 Mn at 2.17 Å
O ×4; neighbours 2 P at 1.57–1.61 Å
O ×4; neighbours 1 P at 1.50 Å, 1 Mn at 1.86 Å
O ×4; neighbours 1 P at 1.46 Å, 1 Li at 1.85 Å
O ×4; neighbours 1 P at 1.48 Å, 1 Mn at 2.19 Å
Volume 223.1 Å³ per formula unit, formation energy -4132 kJ/mol

---

## Mn2P2O7 polymorphs (±7 meV/atom)

A) P2_1/c, 123.8 Å³ per formula unit, relative energy 0 meV/atom; a = 4.520 Å, b = 10.276 Å, c = 5.371 Å, β = 97.0 °
   Mn (0.602, 0.653, 0.410): 6 O at 2.12–2.29 Å
   P (0.858, 0.111, 0.650): 4 O at 1.51–1.57 Å
   O (0.000, 0.000, 0.500): 2 P at 1.57 Å
   O (0.630, 0.322, 0.964): 1 P at 1.52 Å, 2 Mn at 2.16 Å
   O (0.712, 0.045, 0.858): 1 P at 1.52 Å, 2 Mn at 2.12–2.29 Å
   O (0.886, 0.698, 0.747): 1 P at 1.51 Å, 2 Mn at 2.14–2.24 Å
B) C2/m, 124.7 Å³ per formula unit, relative energy 0 meV/atom; a = 6.604 Å, b = 8.548 Å, c = 4.525 Å, β = 102.4 °
   Mn (0.500, 0.191, 0.500): 6 O at 2.12–2.30 Å
   P (0.785, 0.000, 0.091): 4 O at 1.52–1.56 Å
   O (0.500, 0.500, 0.000): 2 P at 1.56 Å
   O (0.775, 0.148, 0.275): 1 P at 1.52 Å, 2 Mn at 2.12–2.30 Å
   O (0.628, 0.000, 0.792): 1 P at 1.52 Å, 2 Mn at 2.16 Å

---

## Relaxed crystal structures (±0.03 eV per atom)

MgMn2P2O8
Space group P-1 (No. 2), 13 atoms in the conventional cell
Cell: a = 4.777 Å, b = 5.325 Å, c = 6.364 Å, α = 93.64 °, β = 93.25 °, γ = 106.09 °
Mg ×1 at 0.5000 0.5000 0.5000; neighbours 6 O at 2.05–2.16 Å
Mn ×2 at 0.7720 0.0689 0.7304; neighbours 5 O at 2.01–2.29 Å
P ×2 at 0.1461 0.6622 0.7640; neighbours 4 O at 1.49–1.58 Å
O ×2 at 0.1644 0.3117 0.2810; neighbours 1 P at 1.54 Å, 1 Mg at 2.05 Å, 1 Mn at 2.13 Å
O ×2 at 0.1615 0.3796 0.7136; neighbours 1 P at 1.54 Å, 1 Mn at 2.13 Å, 1 Mg at 2.16 Å
O ×2 at 0.2696 0.7759 0.9815; neighbours 1 P at 1.49 Å, 1 Mn at 2.01 Å
O ×2 at 0.3448 0.8162 0.5965; neighbours 1 P at 1.58 Å, 1 Mg at 2.09 Å, 2 Mn at 2.20–2.29 Å
Volume 154.7 Å³ per formula unit, formation energy -33.58 eV per formula unit

MgMnP4O12
Space group C2/c (No. 15), 72 atoms in the conventional cell
Cell: a = 11.850 Å, b = 8.287 Å, c = 10.180 Å, β = 119.53 °
Mg ×4 at 0.5000 0.4535 0.2500; neighbours 6 O at 1.99–2.15 Å
Mn ×4 at 0.7500 0.7500 0.0000; neighbours 6 O at 2.09–2.18 Å
P ×8 at 0.3036 0.0101 0.3068; neighbours 4 O at 1.47–1.59 Å
P ×8 at 0.4891 0.2401 0.5200; neighbours 4 O at 1.46–1.60 Å
O ×8 at 0.9233 0.3918 0.3576; neighbours 2 P at 1.59 Å
O ×8 at 0.3551 0.1467 0.4331; neighbours 2 P at 1.59 Å
O ×8 at 0.7713 0.5754 0.1586; neighbours 1 P at 1.47 Å, 1 Mn at 2.09 Å
O ×8 at 0.1989 0.9253 0.3221; neighbours 1 P at 1.50 Å, 1 Mg at 2.11 Å, 1 Mn at 2.16 Å
O ×8 at 0.5417 0.2665 0.4141; neighbours 1 P at 1.50 Å, 1 Mg at 2.15 Å, 1 Mn at 2.18 Å
O ×8 at 0.4711 0.3779 0.5974; neighbours 1 P at 1.46 Å, 1 Mg at 1.99 Å
Volume 217.5 Å³ per formula unit, formation energy -46.79 eV per formula unit

MgMn2P2O8
Space group C2/c (No. 15), 104 atoms in the conventional cell
Cell: a = 15.852 Å, b = 4.899 Å, c = 17.023 Å, β = 115.72 °
Mg ×8 at 0.7369 0.5768 0.6647; neighbours 5 O at 2.07–2.16 Å
Mn ×8 at 0.3678 0.0680 0.5387; neighbours 6 O at 2.10–2.66 Å
Mn ×4 at 0.0000 0.0000 0.5000; neighbours 6 O at 2.08–2.35 Å
Mn ×4 at 0.0000 0.3027 0.2500; neighbours 4 O at 1.99–2.02 Å
P ×8 at 0.6011 0.0295 0.6332; neighbours 4 O at 1.53–1.55 Å
P ×8 at 0.6585 0.5519 0.8790; neighbours 4 O at 1.52–1.56 Å
O ×8 at 0.8786 0.1770 0.3884; neighbours 1 P at 1.55 Å, 1 Mg at 2.07 Å, 1 Mn at 2.21 Å
O ×8 at 0.7528 0.8736 0.5783; neighbours 1 P at 1.54 Å, 2 Mn at 2.10–2.66 Å, 1 Mg at 2.16 Å
O ×8 at 0.6020 0.5082 0.9325; neighbours 1 P at 1.54 Å, 2 Mn at 2.22–2.35 Å
O ×8 at 0.9209 0.6506 0.4470; neighbours 1 P at 1.53 Å, 2 Mn at 2.08–2.11 Å
O ×8 at 0.6091 0.4489 0.7861; neighbours 1 P at 1.52 Å, 1 Mn at 1.99 Å
O ×8 at 0.1833 0.6395 0.3829; neighbours 1 P at 1.56 Å, 1 Mg at 2.07 Å, 1 Mn at 2.10 Å
O ×8 at 0.9885 0.4716 0.3531; neighbours 1 P at 1.54 Å, 2 Mn at 2.02–2.23 Å
O ×8 at 0.6868 0.0815 0.2113; neighbours 1 P at 1.53 Å, 2 Mg at 2.07–2.15 Å
Volume 148.9 Å³ per formula unit, formation energy -34.17 eV per formula unit

MgMnP2O7
Space group P1 (No. 1), 11 atoms in the conventional cell
Cell: a = 5.116 Å, b = 5.575 Å, c = 5.735 Å, α = 73.98 °, β = 68.97 °, γ = 81.88 °
Mg ×1 at 0.1211 0.1916 0.4942; neighbours 5 O at 1.93–2.14 Å
Mn ×1 at 0.9362 0.0387 0.0990; neighbours 5 O at 2.02–2.26 Å
P ×1 at 0.4321 0.6858 0.2962; neighbours 4 O at 1.50–1.64 Å
P ×1 at 0.5732 0.2833 0.6499; neighbours 4 O at 1.51–1.59 Å
O ×1 at 0.4753 0.5699 0.5756; neighbours 2 P at 1.59–1.64 Å
O ×1 at 0.2985 0.4871 0.2518; neighbours 1 P at 1.50 Å, 1 Mg at 1.93 Å
O ×1 at 0.7174 0.7583 0.1095; neighbours 1 P at 1.50 Å, 1 Mn at 2.02 Å
O ×1 at 0.2275 0.9119 0.3326; neighbours 1 P at 1.53 Å, 1 Mg at 1.95 Å, 1 Mn at 2.26 Å
O ×1 at 0.3069 0.1381 0.7664; neighbours 1 P at 1.52 Å, 1 Mg at 2.04 Å, 1 Mn at 2.16 Å
O ×1 at 0.7605 0.2592 0.8074; neighbours 1 P at 1.51 Å, 1 Mg at 2.14 Å, 1 Mn at 2.18 Å
O ×1 at 0.7625 0.2109 0.4020; neighbours 1 P at 1.53 Å, 1 Mg at 2.07 Å, 1 Mn at 2.07 Å
Volume 146.6 Å³ per formula unit, formation energy -28.64 eV per formula unit

MgMn2P2O8
Space group P1 (No. 1), 13 atoms in the conventional cell
Cell: a = 4.880 Å, b = 4.978 Å, c = 7.639 Å, α = 92.89 °, β = 96.03 °, γ = 117.87 °
Mg ×1 at 0.9193 0.4297 0.5504; neighbours 5 O at 1.94–2.13 Å
Mn ×1 at 0.6603 0.7789 0.2036; neighbours 5 O at 2.03–2.25 Å
Mn ×1 at 0.2368 0.0586 0.8930; neighbours 5 O at 2.09–2.27 Å
P ×1 at 0.6104 0.8473 0.6199; neighbours 4 O at 1.51–1.55 Å
P ×1 at 0.9379 0.4377 0.1135; neighbours 4 O at 1.54 Å
O ×1 at 0.8952 0.1152 0.7358; neighbours 1 P at 1.54 Å, 1 Mn at 2.09 Å, 1 Mg at 2.13 Å
O ×1 at 0.6404 0.9754 0.4378; neighbours 1 P at 1.55 Å, 1 Mn at 2.03 Å, 1 Mg at 2.09 Å
O ×1 at 0.2324 0.4070 0.0939; neighbours 1 P at 1.54 Å, 2 Mn at 2.09–2.27 Å
O ×1 at 0.6465 0.1232 0.0601; neighbours 1 P at 1.54 Å, 2 Mn at 2.10–2.13 Å
O ×1 at 0.3017 0.8020 0.6809; neighbours 1 P at 1.54 Å, 1 Mg at 2.03 Å, 1 Mn at 2.15 Å
O ×1 at 0.9430 0.5535 0.3050; neighbours 1 P at 1.54 Å, 1 Mg at 2.00 Å, 1 Mn at 2.25 Å
O ×1 at 0.6076 0.5425 0.6116; neighbours 1 P at 1.51 Å, 1 Mg at 1.94 Å
O ×1 at 0.9089 0.6756 0.0036; neighbours 1 P at 1.54 Å, 2 Mn at 2.12–2.23 Å
Volume 162.1 Å³ per formula unit, formation energy -34.14 eV per formula unit

MgMnP2O7
Space group C2 (No. 5), 22 atoms in the conventional cell
Cell: a = 6.656 Å, b = 8.595 Å, c = 4.574 Å, β = 101.76 °
Mg ×2 at 0.5000 0.2514 0.0000; neighbours 7 O at 2.07–2.56 Å
Mn ×2 at 0.5000 0.6294 0.5000; neighbours 6 O at 2.18–2.20 Å
P ×4 at 0.2877 0.9628 0.0981; neighbours 4 O at 1.50–1.62 Å
O ×2 at 0.5000 0.0101 0.0000; neighbours 2 P at 1.62 Å, 1 Mg at 2.07 Å
O ×4 at 0.2994 0.8053 0.2503; neighbours 1 P at 1.52 Å, 1 Mg at 2.14 Å, 1 Mn at 2.18 Å
O ×4 at 0.1304 0.9437 0.8088; neighbours 1 P at 1.52 Å, 1 Mg at 2.14 Å, 1 Mn at 2.19 Å
O ×4 at 0.2641 0.1040 0.2812; neighbours 1 P at 1.50 Å, 1 Mn at 2.20 Å, 1 Mg at 2.56 Å
Volume 128.1 Å³ per formula unit, formation energy -28.34 eV per formula unit

---

## Relaxed crystal structures (±3 kJ/mol per atom)

### Li3Mn2P3O12
Space group P-1 (No. 2), 40 atoms in the conventional cell
Cell: a = 8.206 Å, b = 8.268 Å, c = 8.653 Å, α = 65.34 °, β = 62.51 °, γ = 61.42 °
Li ×2 at 0.9288 0.6651 0.1451
Li ×2 at 0.2571 0.9315 0.1351
Li ×2 at 0.3354 0.7274 0.8453
Mn ×2 at 0.6482 0.6565 0.0465
Mn ×2 at 0.8581 0.8494 0.4360
P ×2 at 0.9635 0.2565 0.2478
P ×2 at 0.4582 0.0398 0.7452
P ×2 at 0.7487 0.4553 0.7505
O ×2 at 0.8342 0.7840 0.9133
O ×2 at 0.9937 0.8120 0.5788
O ×2 at 0.4680 0.5221 0.1883
O ×2 at 0.1579 0.5332 0.7953
O ×2 at 0.8809 0.2486 0.7380
O ×2 at 0.8718 0.1335 0.2493
O ×2 at 0.7840 0.4674 0.9090
O ×2 at 0.4993 0.1618 0.8086
O ×2 at 0.2021 0.3985 0.4168
O ×2 at 0.4461 0.8548 0.8942
O ×2 at 0.2538 0.1470 0.7228
O ×2 at 0.6172 0.0017 0.5711
Volume 221.3 Å³ per formula unit, formation energy -4775 kJ/mol

### Li4MnP2O9
Space group P2/c (No. 13), 160 atoms in the conventional cell
Cell: a = 12.409 Å, b = 6.991 Å, c = 18.844 Å, β = 98.48 °
Li ×4 at 0.0953 0.4920 0.4485
Li ×4 at 0.0785 0.2523 0.3313
Li ×4 at 0.1054 0.0052 0.1989
Li ×4 at 0.1173 0.7875 0.0564
Li ×4 at 0.2944 0.7918 0.4750
Li ×4 at 0.3046 0.9534 0.3382
Li ×4 at 0.3076 0.5589 0.3441
Li ×4 at 0.2917 0.0032 0.1388
Li ×4 at 0.5207 0.2491 0.3639
Li ×2 at 0.5000 0.5434 0.2500
Li ×2 at 0.5000 0.0000 0.0000
Mn ×4 at 0.0985 0.5303 0.1977
Mn ×4 at 0.2958 0.5125 0.0962
Mn ×2 at 0.5000 0.5000 0.0000
P ×4 at 0.1001 0.7895 0.3339
P ×4 at 0.0994 0.2406 0.0664
P ×4 at 0.2959 0.2587 0.4518
P ×4 at 0.3022 0.2809 0.2410
P ×4 at 0.5120 0.7871 0.3717
O ×4 at 0.0243 0.6389 0.3623
O ×2 at 0.0000 0.4109 0.2500
O ×4 at 0.9954 0.2744 0.0159
O ×4 at 0.0521 0.9876 0.3338
O ×4 at 0.0812 0.3036 0.1431
O ×4 at 0.1119 0.7511 0.2537
O ×4 at 0.1461 0.0408 0.0776
O ×4 at 0.2110 0.7641 0.3789
O ×4 at 0.1920 0.3106 0.4039
O ×4 at 0.2179 0.4291 0.2600
O ×4 at 0.1888 0.6329 0.1385
O ×4 at 0.1860 0.3691 0.0357
O ×4 at 0.2585 0.0785 0.2458
O ×4 at 0.3399 0.0583 0.4430
O ×4 at 0.2760 0.7184 0.0313
O ×4 at 0.3181 0.3029 0.1608
O ×4 at 0.3817 0.4083 0.4338
O ×4 at 0.4069 0.3256 0.2895
O ×4 at 0.4070 0.7645 0.3211
O ×4 at 0.4077 0.6431 0.1556
O ×4 at 0.3991 0.3874 0.0507
O ×4 at 0.4931 0.7353 0.4499
O ×4 at 0.4408 0.9871 0.1223
Volume 161.7 Å³ per formula unit, formation energy -3817 kJ/mol

---

## Li2Mn3P4O14 polymorphs (±4 kcal/mol)

a) P-1, 253.3 Å³ per formula unit, energy above the lowest 1.6 kcal/mol
   Li: 3 to 4 O at 1.90–2.13 Å
   Mn: 6 O at 2.05–2.46 Å
   P: 4 O at 1.48–1.60 Å
   O: 1 to 2 P at 1.48–1.60 Å, 0 to 2 Mn at 2.05–2.46 Å, 0 to 3 Li at 1.90–2.13 Å

b) P2_1, 306.8 Å³ per formula unit, energy above the lowest 41.0 kcal/mol
   Li: 4 O at 1.94–2.14 Å
   Mn: 5 to 6 O at 2.02–2.53 Å
   P: 4 O at 1.49–1.65 Å
   O: 1 to 2 P at 1.49–1.65 Å, 0 to 2 Mn at 2.02–2.53 Å, 0 to 1 Li at 1.94–2.14 Å

c) P-1, 251.5 Å³ per formula unit, energy above the lowest 7.8 kcal/mol
   Li: 4 O at 1.98–2.03 Å
   Mn: 6 O at 2.12–2.36 Å
   P: 4 O at 1.50–1.62 Å
   O: 1 to 2 P at 1.50–1.62 Å, 0 to 2 Mn at 2.12–2.36 Å, 0 to 1 Li at 1.98–2.03 Å

d) P2_1/c, 263.6 Å³ per formula unit, energy above the lowest 0.0 kcal/mol
   Li: 4 O at 1.91–2.38 Å
   Mn: 6 O at 2.14–2.29 Å
   P: 4 O at 1.50–1.61 Å
   O: 1 to 2 P at 1.50–1.61 Å, 0 to 2 Mn at 2.14–2.29 Å, 0 to 1 Li at 1.91–2.38 Å

---

## Li2MnP2O7 polymorphs (±1.9 kcal/mol)

A) P2_12_12_1, 135.1 Å³ per formula unit, energy above the lowest 10.4 kcal/mol
   Li: 4 O at 1.90–2.09 Å
   Mn: 5 O at 2.04–2.21 Å
   P: 4 O at 1.49–1.65 Å
   O: 1 to 2 P at 1.49–1.65 Å, 0 to 1 Mn at 2.04–2.21 Å, 0 to 2 Li at 1.90–2.09 Å
B) R-3c, 145.9 Å³ per formula unit, energy above the lowest 12.0 kcal/mol
   Li: 3 O at 1.86 Å
   Mn: 6 O at 2.20 Å
   P: 4 O at 1.51–1.58 Å
   O: 1 to 2 P at 1.51–1.58 Å, 0 to 1 Li at 1.86 Å, 0 to 1 Mn at 2.20 Å
C) P2_1/c, 129.9 Å³ per formula unit, energy above the lowest 0.0 kcal/mol
   Li: 4 to 5 O at 1.88–2.39 Å
   Mn: 5 to 6 O at 2.10–2.26 Å
   P: 4 O at 1.49–1.61 Å
   O: 1 to 2 P at 1.49–1.61 Å, 0 to 2 Li at 1.88–2.39 Å, 0 to 2 Mn at 2.10–2.26 Å